Relaxed crystal structures (calculated, from a machine-learned potential, ±1.2 kcal/mol per atom)

TeI4
Space group Pnma (No. 62), 80 atoms in the conventional cell
Cell: a = 13.419 Å, b = 16.592 Å, c = 14.422 Å
Te ×8 at 0.1375 0.6091 0.8315; neighbours 6 I at 2.76–3.21 Å
Te ×4 at 0.1353 0.7500 0.5613; neighbours 6 I at 2.76–3.18 Å
Te ×4 at 0.6423 0.7500 0.4005; neighbours 6 I at 2.75–3.23 Å
I ×8 at 0.2653 0.4999 0.9133; neighbours 1 Te at 2.76 Å
I ×8 at 0.4937 0.1187 0.4929; neighbours 2 Te at 2.92–3.23 Å
I ×8 at 0.0169 0.4942 0.7493; neighbours 1 Te at 2.77 Å
I ×8 at 0.2335 0.1180 0.1640; neighbours 2 Te at 2.97–3.18 Å
I ×8 at 0.2419 0.1276 0.6700; neighbours 1 Te at 2.75 Å
I ×8 at 0.9821 0.1260 0.5107; neighbours 1 Te at 2.79 Å
I ×4 at 0.2702 0.7500 0.4170; neighbours 1 Te at 2.76 Å
I ×4 at 0.2273 0.2500 0.4163; neighbours 3 Te at 3.17–3.20 Å
I ×4 at 0.4978 0.2500 0.7405; neighbours 1 Te at 2.77 Å
I ×4 at 0.5027 0.7500 0.7561; neighbours 3 Te at 3.18–3.21 Å
Volume 200.7 Å³ per formula unit, formation energy −11 kcal/mol

Li8BiO6
Space group P6_3cm (No. 185), 30 atoms in the conventional cell
Cell: a = 5.724 Å, c = 10.774 Å
Li ×6 at 0.6727 0.6727 0.2675; neighbours 4 O at 1.99–2.10 Å
Li ×6 at 0.5912 0.5912 0.6291; neighbours 4 O at 1.93–2.40 Å
Li ×4 at 0.6667 0.3333 0.9041; neighbours 4 O at 1.91–2.03 Å
Bi ×2 at 0.0000 0.0000 0.4840; neighbours 4 O at 2.09 Å
O ×6 at 0.6403 0.6403 0.4514; neighbours 4 Li at 1.91–1.99 Å, 1 Bi at 2.09 Å
O ×4 at 0.6667 0.3333 0.7152; neighbours 7 Li at 1.97–2.03 Å
O ×2 at 0.0000 0.0000 0.6791; neighbours 6 Li at 2.10–2.40 Å, 1 Bi at 2.10 Å
Volume 152.8 Å³ per formula unit, formation energy −628 kcal/mol
Same arrangement of atoms: Li8SbS6, Li8HfO6, Li8BiS6, Li8ZrO6

SmHg3
Space group P6_3/mmc (No. 194), 8 atoms in the conventional cell
Cell: a = 6.590 Å, c = 4.918 Å
Sm ×2 at 0.3333 0.6667 0.7500; neighbours 12 Hg at 3.14–3.30 Å, 8 Sm at 4.53–4.92 Å
Hg ×6 at 0.1623 0.3246 0.2500; neighbours 6 Hg at 3.08–3.21 Å, 4 Sm at 3.14–3.30 Å
Volume 92.5 Å³ per formula unit, formation energy −51 kcal/mol
Same arrangement of atoms: PuAl3

MgH12SO10
Space group C2/c (No. 15), 192 atoms in the conventional cell
Cell: a = 9.934 Å, b = 7.195 Å, c = 24.248 Å, β = 99.06 °
Mg ×4 at 0.0000 0.0000 0.5000; neighbours 6 O at 2.04–2.06 Å
Mg ×4 at 0.0000 0.0636 0.7500; neighbours 6 O at 2.05–2.09 Å
H ×8 at 0.6553 0.3107 0.5787; neighbours 1 O at 0.97 Å
H ×8 at 0.5335 0.1782 0.5552; neighbours 1 O at 0.97 Å
H ×8 at 0.9832 0.2883 0.5666; neighbours 1 O at 0.97 Å
H ×8 at 0.1210 0.1952 0.5911; neighbours 1 O at 0.97 Å
H ×8 at 0.2955 0.3653 0.5511; neighbours 1 O at 0.97 Å
H ×8 at 0.2248 0.4633 0.4957; neighbours 1 O at 0.97 Å
H ×8 at 0.3339 0.4044 0.8105; neighbours 1 O at 0.98 Å
H ×8 at 0.4327 0.2483 0.7993; neighbours 1 O at 0.98 Å
H ×8 at 0.4207 0.8681 0.8010; neighbours 1 O at 0.97 Å
H ×8 at 0.2885 0.7895 0.7646; neighbours 1 O at 0.97 Å
H ×8 at 0.8340 0.1731 0.6574; neighbours 1 O at 0.97 Å
H ×8 at 0.3406 0.4540 0.6549; neighbours 1 O at 0.97 Å
S ×8 at 0.3698 0.0550 0.6225; neighbours 4 O at 1.47–1.48 Å
O ×8 at 0.2751 0.9087 0.6355; neighbours 1 S at 1.48 Å
O ×8 at 0.4901 0.0610 0.6661; neighbours 1 S at 1.47 Å
O ×8 at 0.4115 0.0111 0.5678; neighbours 1 S at 1.48 Å
O ×8 at 0.2999 0.2366 0.6180; neighbours 1 S at 1.48 Å
O ×8 at 0.5890 0.2818 0.5460; neighbours 2 H at 0.97 Å, 1 Mg at 2.04 Å
O ×8 at 0.0324 0.1706 0.5691; neighbours 2 H at 0.97 Å, 1 Mg at 2.06 Å
O ×8 at 0.3105 0.4443 0.5203; neighbours 2 H at 0.97 Å, 1 Mg at 2.06 Å
O ×8 at 0.3849 0.3580 0.7820; neighbours 2 H at 0.98 Å, 1 Mg at 2.09 Å
O ×8 at 0.3813 0.7589 0.7808; neighbours 2 H at 0.97 Å, 1 Mg at 2.05 Å
O ×8 at 0.3556 0.5613 0.6795; neighbours 2 H at 0.97 Å, 1 Mg at 2.05 Å
Volume 213.9 Å³ per formula unit, formation energy −785 kcal/mol

IrN5Cl6O3
Space group R3m (No. 160), 45 atoms in the conventional cell
Cell: a = 6.950 Å, c = 24.095 Å
Ir ×3 at 0.0000 0.0000 0.0004; neighbours 6 Cl at 2.27 Å
N ×3 at 0.3333 0.6667 0.2875
N ×3 at 0.3333 0.6667 0.0446
N ×3 at 0.6667 0.3333 0.1595
N ×3 at 0.0000 0.0000 0.1776
N ×3 at 0.3333 0.6667 0.1656; neighbours 3 O at 1.23 Å
Cl ×9 at 0.8205 0.1795 0.2791; neighbours 1 Ir at 2.27 Å
Cl ×9 at 0.8459 0.1541 0.0549; neighbours 1 Ir at 2.27 Å
O ×9 at 0.2310 0.7690 0.1655; neighbours 1 N at 1.23 Å
Volume 336.0 Å³ per formula unit, formation energy 438 kcal/mol

PdSbS
Space group P2_13 (No. 198), 12 atoms in the conventional cell
Cell: a = 6.165 Å
Sb ×4 at 0.6209 0.1209 0.3791; neighbours 1 S at 2.49 Å, 3 Pd at 2.63 Å
Pd ×4 at 0.9893 0.4893 0.0107; neighbours 3 S at 2.52 Å, 3 Sb at 2.63 Å
S ×4 at 0.3878 0.8878 0.6122; neighbours 1 Sb at 2.49 Å, 3 Pd at 2.52 Å
Volume 58.6 Å³ per formula unit, formation energy −32 kcal/mol
Same arrangement of atoms: NiAsS, NiSeS, NiPS, NiSbSe

Zn3Ni2Ge3O12
Space group C2/c (No. 15), 160 atoms in the conventional cell
Cell: a = 11.871 Å, b = 16.571 Å, c = 10.197 Å, β = 124.74 °
Zn ×4 at 0.0000 0.3670 0.2500; neighbours 6 O at 2.13–2.32 Å
Zn ×4 at 0.0000 0.1400 0.7500; neighbours 6 O at 2.10–2.22 Å
Zn ×8 at 0.0521 0.1841 0.1187; neighbours 6 O at 2.02–2.34 Å
Zn ×8 at 0.1950 0.5621 0.3774; neighbours 4 O at 2.01–2.13 Å
Ni ×4 at 0.2500 0.2500 0.0000; neighbours 6 O at 1.85–2.13 Å
Ni ×4 at 0.2500 0.2500 0.5000; neighbours 6 O at 1.88–2.05 Å
Ni ×4 at 0.0000 0.5000 0.0000; neighbours 6 O at 1.86–2.05 Å
Ni ×4 at 0.0000 0.0000 0.5000; neighbours 6 O at 1.86–2.09 Å
Ge ×8 at 0.6978 0.4343 0.8758; neighbours 4 O at 1.73–1.76 Å
Ge ×8 at 0.0444 0.6800 0.1085; neighbours 4 O at 1.74–1.79 Å
Ge ×8 at 0.2560 0.6201 0.7599; neighbours 4 O at 1.75 Å
O ×8 at 0.9315 0.2833 0.0349; neighbours 1 Ge at 1.75 Å, 2 Zn at 2.02–2.32 Å, 1 Ni at 2.05 Å
O ×8 at 0.3728 0.5654 0.3295; neighbours 1 Ge at 1.76 Å, 1 Ni at 1.87 Å, 1 Zn at 2.10 Å
O ×8 at 0.8525 0.4609 0.2742; neighbours 1 Ge at 1.75 Å, 1 Ni at 2.05 Å, 1 Zn at 2.13 Å
O ×8 at 0.0684 0.2383 0.9287; neighbours 1 Ge at 1.79 Å, 1 Ni at 1.85 Å, 2 Zn at 2.22–2.24 Å
O ×8 at 0.1389 0.1635 0.3733; neighbours 1 Ge at 1.76 Å, 1 Ni at 1.88 Å, 2 Zn at 2.21–2.34 Å
O ×8 at 0.8082 0.6745 0.1980; neighbours 1 Ge at 1.74 Å, 1 Zn at 2.01 Å, 1 Ni at 2.13 Å
O ×8 at 0.7134 0.6556 0.8801; neighbours 1 Ge at 1.76 Å, 1 Ni at 1.88 Å, 1 Zn at 2.10 Å
O ×8 at 0.9630 0.5865 0.0882; neighbours 1 Ge at 1.77 Å, 1 Ni at 1.87 Å, 1 Zn at 2.13 Å
O ×8 at 0.6367 0.5110 0.9340; neighbours 1 Ge at 1.73 Å, 1 Zn at 2.01 Å, 1 Ni at 2.09 Å
O ×8 at 0.9312 0.0993 0.9006; neighbours 1 Ge at 1.76 Å, 1 Ni at 1.86 Å, 2 Zn at 2.22–2.31 Å
O ×8 at 0.1797 0.3052 0.3073; neighbours 1 Ge at 1.76 Å, 1 Ni at 1.88 Å, 1 Zn at 2.13 Å
O ×8 at 0.8765 0.4363 0.0107; neighbours 1 Ge at 1.75 Å, 1 Ni at 1.86 Å, 1 Zn at 2.31 Å
Volume 206.1 Å³ per formula unit, formation energy −740 kcal/mol

Tb2Te4O11
Space group C2/c (No. 15), 68 atoms in the conventional cell
Cell: a = 12.392 Å, b = 5.117 Å, c = 16.003 Å, β = 106.18 °
Tb ×8 at 0.1186 0.2538 0.5370; neighbours 8 O at 2.28–2.51 Å
Te ×8 at 0.1212 0.7243 0.7008; neighbours 4 O at 1.83–2.35 Å
Te ×8 at 0.1284 0.2791 0.8726; neighbours 3 O at 1.86–1.89 Å
O ×4 at 0.0000 0.8557 0.7500; neighbours 2 Te at 2.00 Å
O ×8 at 0.3511 0.5575 0.8301; neighbours 1 Te at 1.83 Å, 1 Tb at 2.29 Å
O ×8 at 0.9753 0.5865 0.9028; neighbours 1 Te at 1.89 Å, 2 Tb at 2.41–2.51 Å
O ×8 at 0.0699 0.1119 0.9539; neighbours 1 Te at 1.86 Å, 2 Tb at 2.28–2.49 Å
O ×8 at 0.7513 0.4380 0.3714; neighbours 2 Te at 1.89–2.35 Å, 1 Tb at 2.43 Å
O ×8 at 0.2078 0.4580 0.4456; neighbours 1 Te at 1.87 Å, 2 Tb at 2.31–2.35 Å
Volume 243.6 Å³ per formula unit, formation energy −807 kcal/mol